Relaxed crystal structures (calculated, machine-learned potential, ±0.05 eV per atom)

H8N2O
Space group Pnma (No. 62), 44 atoms in the conventional cell
Cell: a = 8.744 Å, b = 4.607 Å, c = 7.789 Å
H ×4 at 0.8519 0.2500 0.2941
H ×8 at 0.8154 0.5605 0.4727
H ×8 at 0.5839 0.5741 0.3493
H ×4 at 0.5721 0.2500 0.5978
H ×4 at 0.6733 0.2500 0.1627
H ×4 at 0.0278 0.2500 0.4788
N ×4 at 0.6435 0.2500 0.0340
N ×4 at 0.4817 0.2500 0.6797
O ×4 at 0.7676 0.2500 0.3739
Volume 78.5 Å³ per formula unit, formation energy -5.36 eV per formula unit

MnFeH4NF6
Space group Pc (No. 7), 104 atoms in the conventional cell
Cell: a = 8.150 Å, b = 10.586 Å, c = 14.896 Å, β = 122.35 °
Mn ×2 at 0.1234 0.6765 0.3938
Mn ×2 at 0.6728 0.3370 0.3752
Mn ×2 at 0.8847 0.1645 0.1242
Mn ×2 at 0.3648 0.8184 0.1181
Fe ×2 at 0.6563 0.6881 0.4040
Fe ×2 at 0.1557 0.3164 0.4021
Fe ×2 at 0.3469 0.1650 0.1129
Fe ×2 at 0.8749 0.8157 0.1071
H ×2 at 0.5128 0.2635 0.0218
H ×2 at 0.5335 0.7099 0.0116
H ×2 at 0.7885 0.4643 0.2382
H ×2 at 0.5508 0.4814 0.1665
H ×2 at 0.0526 0.4502 0.6315
H ×2 at 0.2030 0.5550 0.6284
H ×2 at 0.1206 0.5799 0.7079
H ×2 at 0.2822 0.4659 0.7363
H ×2 at 0.7994 0.9683 0.3964
H ×2 at 0.0102 0.9639 0.4033
H ×2 at 0.8857 0.1000 0.3736
H ×2 at 0.8035 0.9812 0.2854
H ×2 at 0.3037 0.9526 0.8876
H ×2 at 0.4723 0.0404 0.8845
H ×2 at 0.2453 0.0389 0.7782
H ×2 at 0.3863 0.9107 0.8110
N ×2 at 0.6629 0.4416 0.2345
N ×2 at 0.1649 0.5122 0.6764
N ×2 at 0.8739 0.0028 0.3642
N ×2 at 0.3503 0.9865 0.8397
F ×2 at 0.5659 0.5218 0.3665
F ×2 at 0.0923 0.4967 0.3460
F ×2 at 0.2803 0.6389 0.0543
F ×2 at 0.8281 0.3449 0.0513
F ×2 at 0.2199 0.1351 0.9615
F ×2 at 0.7085 0.8607 0.9630
F ×2 at 0.4561 0.2240 0.2546
F ×2 at 0.0322 0.7504 0.2486
F ×2 at 0.8536 0.6922 0.3750
F ×2 at 0.8969 0.2571 0.3744
F ×2 at 0.5886 0.2067 0.1056
F ×2 at 0.6327 0.7713 0.1066
F ×2 at 0.4626 0.0037 0.1658
F ×2 at 0.8727 0.9815 0.1658
F ×2 at 0.8600 0.6488 0.0465
F ×2 at 0.2688 0.3382 0.0615
F ×2 at 0.6934 0.1364 0.9557
F ×2 at 0.2464 0.8663 0.9615
F ×2 at 0.0788 0.2576 0.2581
F ×2 at 0.4660 0.7517 0.2691
F ×2 at 0.4439 0.6912 0.4460
F ×2 at 0.4597 0.3312 0.4401
F ×2 at 0.1116 0.1254 0.1024
F ×2 at 0.1086 0.8606 0.1147
Volume 135.7 Å³ per formula unit, formation energy -23.99 eV per formula unit

CoV2O6
Space group P-1 (No. 2), 27 atoms in the conventional cell
Cell: a = 4.797 Å, b = 7.160 Å, c = 8.844 Å, α = 102.16 °, β = 90.32 °, γ = 93.96 °
V ×2 at 0.4528 0.7116 0.6068
V ×2 at 0.8808 0.4192 0.7372
V ×2 at 0.4578 0.7124 0.9697
Co ×2 at 0.0212 0.0196 0.1683
Co ×1 at 0.0000 0.0000 0.5000
O ×2 at 0.8278 0.1554 0.0191
O ×2 at 0.8320 0.1559 0.3606
O ×2 at 0.3488 0.1660 0.4903
O ×2 at 0.1104 0.8212 0.3010
O ×2 at 0.3643 0.2140 0.2007
O ×2 at 0.2965 0.5242 0.4221
O ×2 at 0.7027 0.4770 0.9147
O ×2 at 0.7941 0.4760 0.2462
O ×2 at 0.6585 0.8343 0.1080
Volume 98.7 Å³ per formula unit, formation energy -19.30 eV per formula unit

Na4MgGe3P6O24
Space group P1 (No. 1), 114 atoms in the conventional cell
Cell: a = 8.358 Å, b = 8.379 Å, c = 21.285 Å, α = 89.86 °, β = 89.97 °, γ = 60.13 °
Na: neighbours 6 to 8 O at 2.16–3.03 Å
Mg: neighbours 6 O at 1.95–2.25 Å
Ge: neighbours 6 O at 1.81–1.94 Å
P: neighbours 4 O at 1.48–1.58 Å
O: neighbours 1 P at 1.48–1.58 Å, 0 to 1 Mg at 1.95–2.25 Å, 0 to 3 Na at 2.16–3.03 Å, 0 to 1 Ge at 1.81–1.94 Å
Volume 430.9 Å³ per formula unit, formation energy -92.81 eV per formula unit

Li7Mn4P8O28
Space group P1 (No. 1), 94 atoms in the conventional cell
Cell: a = 9.654 Å, b = 9.723 Å, c = 11.092 Å, α = 101.96 °, β = 90.81 °, γ = 90.03 °
Li: neighbours 4 to 5 O at 1.85–2.46 Å
Mn: neighbours 5 to 6 O at 1.88–2.57 Å
P: neighbours 4 O at 1.47–1.61 Å
O: neighbours 1 to 2 P at 1.47–1.61 Å, 0 to 2 Li at 1.85–2.46 Å, 0 to 2 Mn at 1.88–2.57 Å
Volume 509.2 Å³ per formula unit, formation energy -120.33 eV per formula unit

KCrO2
Space group P2/m (No. 10), 4 atoms in the conventional cell
Cell: a = 2.834 Å, b = 3.426 Å, c = 5.936 Å, β = 92.30 °
K ×1 at 0.5000 0.0000 0.0000
Cr ×1 at 0.5000 0.5000 0.5000
O ×2 at 0.0125 0.5000 0.2864
Volume 57.6 Å³ per formula unit, formation energy -7.12 eV per formula unit

* * *

Relaxed crystal structures (±0.03 eV/atom)

VF4
Space group P2_1/c (No. 14), 20 atoms in the conventional cell
Cell: a = 5.341 Å, b = 4.963 Å, c = 9.587 Å, β = 91.42 °
V ×4 at 0.8488 0.9467 0.1315; neighbours 6 F at 1.69–2.00 Å
F ×4 at 0.6037 0.1128 0.2000; neighbours 1 V at 1.69 Å
F ×4 at 0.7279 0.6613 0.0544; neighbours 1 V at 1.72 Å
F ×4 at 0.8283 0.3709 0.4542; neighbours 2 V at 1.93–1.96 Å
F ×4 at 0.9423 0.7471 0.2906; neighbours 2 V at 1.88–2.00 Å
Volume 63.5 Å³ per formula unit, formation energy -2.840 eV/atom

CuNd3SnSe7
Space group P6_3 (No. 173), 24 atoms in the conventional cell
Cell: a = 10.482 Å, c = 6.162 Å
Nd ×6 at 0.8653 0.2208 0.4644; neighbours 8 Se at 2.90–3.33 Å
Cu ×2 at 0.0000 0.0000 0.0003; neighbours 3 Se at 2.38 Å
Sn ×2 at 0.3333 0.6667 0.3843; neighbours 4 Se at 2.47–2.52 Å
Se ×6 at 0.5716 0.0835 0.7124; neighbours 1 Sn at 2.52 Å, 3 Nd at 2.99–3.16 Å
Se ×2 at 0.6667 0.3333 0.2848; neighbours 1 Sn at 2.47 Å, 3 Nd at 3.07 Å
Se ×6 at 0.1001 0.8409 0.4858; neighbours 1 Cu at 2.38 Å, 4 Nd at 2.90–3.33 Å
Volume 293.2 Å³ per formula unit, formation energy -1.569 eV/atom
Same arrangement of atoms: CuY3GeSe7, CuSm3GeS7, AgLa3GeS7, CuLa3GeSe7

K3EuP2O8
Space group P2_1/m (No. 11), 28 atoms in the conventional cell
Cell: a = 7.358 Å, b = 5.600 Å, c = 9.417 Å, β = 90.77 °
K ×2 at 0.1356 0.7500 0.4086; neighbours 11 O at 2.61–3.17 Å
K ×2 at 0.9927 0.7500 0.8093; neighbours 9 O at 2.67–2.95 Å
K ×2 at 0.2985 0.2500 0.9172; neighbours 10 O at 2.65–3.11 Å
Eu ×2 at 0.5077 0.2500 0.2906; neighbours 9 O at 2.29–3.19 Å
P ×2 at 0.3081 0.2500 0.5732; neighbours 4 O at 1.53 Å
P ×2 at 0.2669 0.7500 0.0876; neighbours 4 O at 1.52–1.55 Å
O ×4 at 0.6532 0.4741 0.8388; neighbours 1 P at 1.55 Å, 1 Eu at 2.29 Å, 4 K at 2.79–3.08 Å
O ×2 at 0.0613 0.7500 0.1019; neighbours 1 P at 1.52 Å, 5 K at 2.65–2.95 Å
O ×2 at 0.4863 0.7500 0.4516; neighbours 1 P at 1.53 Å, 3 Eu at 2.43–3.19 Å, 1 K at 2.61 Å
O ×2 at 0.7835 0.7500 0.5752; neighbours 1 P at 1.54 Å, 1 Eu at 2.50 Å, 4 K at 2.67–3.05 Å
O ×2 at 0.3233 0.7500 0.9305; neighbours 1 P at 1.54 Å, 1 Eu at 2.44 Å, 4 K at 2.67–3.11 Å
O ×4 at 0.7476 0.5256 0.3432; neighbours 1 P at 1.54 Å, 1 Eu at 2.39 Å, 4 K at 2.77–3.17 Å
Volume 194.0 Å³ per formula unit, formation energy -2.852 eV/atom